Crystal structure (calculated, machine-learned potential, ±0.03 eV per atom)

### SbS7IF6
Space group P2_12_12_1 (No. 19), 60 atoms in the conventional cell
Cell: a = 8.881 Å, b = 11.534 Å, c = 12.407 Å
Sb ×4 at 0.8180 0.3435 0.6088; neighbours 6 F at 1.87–1.90 Å
S ×4 at 0.2870 0.4999 0.9609; neighbours 2 S at 2.10–2.37 Å, 1 I at 2.35 Å
S ×4 at 0.6926 0.8645 0.4275; neighbours 2 S at 2.01–2.10 Å
S ×4 at 0.4631 0.4429 0.8277; neighbours 2 S at 1.91–2.37 Å
S ×4 at 0.8490 0.1207 0.2886; neighbours 2 S at 1.91–2.18 Å
S ×4 at 0.7326 0.2815 0.9989; neighbours 2 S at 2.01–2.12 Å
S ×4 at 0.4020 0.1717 0.8893; neighbours 2 S at 1.98–2.12 Å
S ×4 at 0.1933 0.8033 0.2472; neighbours 2 S at 1.98–2.18 Å
I ×4 at 0.0608 0.4722 0.8669; neighbours 1 S at 2.35 Å
F ×4 at 0.0911 0.9692 0.9644; neighbours 1 Sb at 1.89 Å
F ×4 at 0.3334 0.2501 0.5142; neighbours 1 Sb at 1.87 Å
F ×4 at 0.8050 0.4371 0.7345; neighbours 1 Sb at 1.90 Å
F ×4 at 0.6298 0.3963 0.5636; neighbours 1 Sb at 1.87 Å
F ×4 at 0.9907 0.7953 0.8457; neighbours 1 Sb at 1.87 Å
F ×4 at 0.2727 0.7212 0.8145; neighbours 1 Sb at 1.88 Å
Volume 317.7 Å³ per formula unit, formation energy -16.78 eV per formula unit


Crystal structures

Sb2IF15
Space group P2_1/c (No. 14), 72 atoms in the conventional cell
Cell: a = 8.323 Å, b = 14.373 Å, c = 9.963 Å, β = 112.99 °
Sb ×4 at 0.2999 0.5484 0.1442
Sb ×4 at 0.6055 0.7478 0.1042
I ×4 at 0.1903 0.8895 0.1919
F ×4 at 0.1638 0.6544 0.1138
F ×4 at 0.3701 0.5572 0.3438
F ×4 at 0.2604 0.5518 0.9425
F ×4 at 0.2377 0.5148 0.5868
F ×4 at 0.0180 0.5321 0.6831
F ×4 at 0.0692 0.6587 0.5141
F ×4 at 0.0625 0.6955 0.7508
F ×4 at 0.7617 0.8394 0.5913
F ×4 at 0.6961 0.6492 0.5489
F ×4 at 0.4170 0.6853 0.6216
F ×4 at 0.4456 0.7800 0.4157
F ×4 at 0.7285 0.7366 0.8020
F ×4 at 0.4959 0.8621 0.6660
F ×4 at 0.4708 0.0406 0.6627
F ×4 at 0.1285 0.0388 0.6179
Volume 274.3 Å³ per formula unit, formation energy -37.58 eV per formula unit

---

SbIF10
Space group Ibca (No. 73), 96 atoms in the conventional cell
Cell: a = 8.221 Å, b = 8.253 Å, c = 20.492 Å
Sb ×8 at 0.5000 0.2500 0.9132
I ×8 at 0.0000 0.2500 0.8495
F ×16 at 0.5450 0.5255 0.5863
F ×16 at 0.3782 0.8692 0.7943
F ×16 at 0.3472 0.5951 0.8256
F ×8 at 0.5000 0.2500 0.5039
F ×8 at 0.0000 0.7500 0.8225
F ×16 at 0.2256 0.7945 0.9135
Volume 173.8 Å³ per formula unit, formation energy -23.63 eV per formula unit

---

SbI5F6
Space group P-1 (No. 2), 36 atoms in the conventional cell
Cell: a = 8.076 Å, b = 8.232 Å, c = 15.286 Å, α = 97.50 °, β = 96.03 °, γ = 109.58 °
Sb ×2 at 0.4843 0.1376 0.3439
Sb ×1 at 0.0000 0.0000 0.0000
I ×2 at 0.0288 0.3193 0.2638
I ×2 at 0.6574 0.4067 0.0848
I ×2 at 0.4561 0.8235 0.0716
I ×2 at 0.2425 0.5716 0.1657
I ×2 at 0.1642 0.5444 0.4177
I ×1 at 0.0000 0.0000 0.5000
I ×2 at 0.2974 0.2821 0.6096
I ×2 at 0.1500 0.2491 0.7587
F ×2 at 0.7424 0.9614 0.7250
F ×2 at 0.2847 0.7608 0.5879
F ×2 at 0.0156 0.1702 0.9266
F ×2 at 0.0979 0.8825 0.9170
F ×2 at 0.2291 0.1324 0.0608
F ×2 at 0.4009 0.2582 0.4330
F ×2 at 0.5787 0.0246 0.2571
F ×2 at 0.4362 0.9468 0.4033
F ×2 at 0.5331 0.3323 0.2860
Volume 312.4 Å³ per formula unit, formation energy -16.71 eV per formula unit

---

SbSeI3F6
Space group P2_1/c (No. 14), 44 atoms in the conventional cell
Cell: a = 8.495 Å, b = 10.055 Å, c = 12.638 Å, β = 98.00 °
Sb ×4 at 0.7019 0.2163 0.5709
Se ×4 at 0.6815 0.7001 0.2097
I ×4 at 0.9301 0.6918 0.1223
I ×4 at 0.7513 0.9534 0.8664
I ×4 at 0.7115 0.5757 0.7973
F ×4 at 0.5027 0.2353 0.9979
F ×4 at 0.3625 0.7298 0.2995
F ×4 at 0.2207 0.8883 0.9522
F ×4 at 0.9045 0.3298 0.1384
F ×4 at 0.6306 0.0424 0.5902
F ×4 at 0.2368 0.8364 0.5619
Volume 267.2 Å³ per formula unit, formation energy -17.01 eV per formula unit

---

Sb2SeI2F11
Space group P-1 (No. 2), 64 atoms in the conventional cell
Cell: a = 7.900 Å, b = 9.072 Å, c = 17.839 Å, α = 91.81 °, β = 95.48 °, γ = 95.55 °
Sb ×2 at 0.3168 0.7616 0.4117
Sb ×2 at 0.2111 0.3754 0.9332
Sb ×2 at 0.4027 0.8501 0.1089
Sb ×2 at 0.8521 0.5429 0.3669
Se ×2 at 0.6974 0.8445 0.7237
Se ×2 at 0.0275 0.9891 0.7586
I ×2 at 0.8731 0.1701 0.1418
I ×2 at 0.8394 0.0764 0.3552
I ×2 at 0.6987 0.6399 0.8097
I ×2 at 0.7206 0.7363 0.5972
F ×2 at 0.9613 0.4987 0.0747
F ×2 at 0.4486 0.1066 0.8037
F ×2 at 0.8809 0.7419 0.1510
F ×2 at 0.8392 0.7025 0.3049
F ×2 at 0.7729 0.6563 0.4430
F ×2 at 0.2246 0.9368 0.1502
F ×2 at 0.0344 0.5560 0.7033
F ×2 at 0.6403 0.4450 0.3332
F ×2 at 0.4793 0.1165 0.5824
F ×2 at 0.3375 0.6658 0.1453
F ×2 at 0.3451 0.4923 0.8731
F ×2 at 0.2371 0.8670 0.4905
F ×2 at 0.3624 0.6453 0.3303
F ×2 at 0.5171 0.9686 0.9265
F ×2 at 0.2070 0.8851 0.3442
F ×2 at 0.1077 0.2373 0.9935
F ×2 at 0.4049 0.2378 0.9358
F ×2 at 0.6050 0.3758 0.5219
F ×2 at 0.7245 0.2032 0.9826
F ×2 at 0.9053 0.4031 0.4371
F ×2 at 0.0886 0.6417 0.4054
F ×2 at 0.3297 0.4679 0.0196
Volume 316.4 Å³ per formula unit, formation energy -31.15 eV per formula unit

---

SbTeI3F6
Space group P2_1/c (No. 14), 44 atoms in the conventional cell
Cell: a = 8.418 Å, b = 10.299 Å, c = 12.976 Å, β = 100.19 °
Sb ×4 at 0.3045 0.2226 0.4212
Te ×4 at 0.6652 0.3142 0.1990
I ×4 at 0.7728 0.0411 0.8674
I ×4 at 0.9254 0.3210 0.1071
I ×4 at 0.2842 0.5776 0.2180
F ×4 at 0.6136 0.9452 0.5954
F ×4 at 0.5078 0.2264 0.9957
F ×4 at 0.7504 0.8310 0.4506
F ×4 at 0.3703 0.2250 0.7960
F ×4 at 0.2212 0.3883 0.4390
F ×4 at 0.8969 0.6702 0.1510
Volume 276.8 Å³ per formula unit, formation energy -17.74 eV per formula unit